Relaxed crystal structure (computed, machine-learned potential, ±3 kJ/mol per atom)

BiOF
Space group Pbca (No. 61), 48 atoms in the conventional cell
Cell: a = 5.378 Å, b = 11.442 Å, c = 12.356 Å
Bi ×8 at 0.2802 0.0342 0.6423; neighbours 3 O at 2.09–2.25 Å, 3 F at 2.43–2.58 Å
Bi ×8 at 0.7331 0.2468 0.6219; neighbours 4 O at 2.12–2.82 Å, 2 F at 2.23–2.36 Å
O ×8 at 0.6135 0.8050 0.4436; neighbours 3 Bi at 2.12–2.45 Å
O ×8 at 0.4314 0.6248 0.7564; neighbours 4 Bi at 2.09–2.82 Å
F ×8 at 0.1142 0.9201 0.4439; neighbours 2 Bi at 2.23–2.43 Å
F ×8 at 0.9813 0.8910 0.7220; neighbours 3 Bi at 2.36–2.58 Å
Volume 47.5 Å³ per formula unit, formation energy -505 kJ/mol

* * *

Relaxed crystal structure (±0.7 kcal/mol per atom)

ZrNBr
Space group Pmmn (No. 59), 6 atoms in the conventional cell, origin choice 2
Cell: a = 3.591 Å, b = 4.106 Å, c = 8.644 Å
Zr ×2 at 0.7500 0.2500 0.1017
Br ×2 at 0.7500 0.7500 0.6587
N ×2 at 0.7500 0.7500 0.0334
Volume 63.7 Å³ per formula unit, formation energy −123 kcal/mol